# Crystal structures (calculated, machine-learned potential, ±1.2 kcal/mol per atom)

TaMnAs
Space group F-43m (No. 216), 12 atoms in the conventional cell
Cell: a = 6.039 Å
Ta ×4 at 0.2500 0.7500 0.7500; neighbours 4 As at 2.62 Å, 4 Mn at 2.62 Å
Mn ×4 at 0.5000 0.0000 0.0000; neighbours 4 Ta at 2.62 Å, 6 As at 3.02 Å
As ×4 at 0.5000 0.5000 0.0000; neighbours 4 Ta at 2.62 Å, 6 Mn at 3.02 Å
Volume 55.1 Å³ per formula unit, formation energy 26 kcal/mol

IrTe6Cl3
Space group R-3c (No. 167), 60 atoms in the conventional cell
Cell: a = 14.193 Å, c = 9.648 Å
Te ×36 at 0.7458 0.5114 0.4276; neighbours 1 Ir at 2.66 Å, 1 Cl at 2.79 Å
Ir ×6 at 0.0000 0.0000 0.2500; neighbours 6 Te at 2.66 Å
Cl ×18 at 0.9374 0.6040 0.5833; neighbours 2 Te at 2.79 Å
Volume 280.5 Å³ per formula unit, formation energy -91 kcal/mol

AlB2Pb
Space group P1 (No. 1), 4 atoms in the conventional cell
Cell: a = 3.088 Å, b = 3.624 Å, c = 6.122 Å, α = 106.20 °, β = 95.57 °, γ = 105.12 °
Al ×1 at 0.1431 0.5386 0.6341; neighbours 5 B at 2.20–2.35 Å, 3 Pb at 3.12–3.15 Å
B ×1 at 0.8474 0.0473 0.7818; neighbours 2 B at 1.61–1.64 Å, 3 Al at 2.24–2.35 Å
B ×1 at 0.3941 0.1759 0.8479; neighbours 2 B at 1.61–1.64 Å, 2 Al at 2.20–2.31 Å, 1 Pb at 2.55 Å
Pb ×1 at 0.6155 0.7382 0.2362; neighbours 1 B at 2.55 Å, 4 Pb at 3.09–3.62 Å, 3 Al at 3.12–3.15 Å
Volume 62.4 Å³ per formula unit, formation energy 32 kcal/mol